Crystal structures (calculated, machine-learned potential, ±5 kJ/mol per atom)

### Fe3Zn10
Space group Fmm2 (No. 42), 104 atoms in the conventional cell
Cell: a = 12.642 Å, b = 12.663 Å, c = 8.954 Å
Zn ×16 at 0.6785 0.3235 0.9998; neighbours 9 Zn at 2.60–3.02 Å, 3 Fe at 2.60–2.72 Å
Zn ×4 at 0.0000 0.0000 0.6482; neighbours 4 Fe at 2.59–2.64 Å, 7 Zn at 2.60–2.79 Å
Zn ×4 at 0.0000 0.0000 0.3583; neighbours 11 Zn at 2.60–2.99 Å, 2 Fe at 2.77 Å
Zn ×8 at 0.8023 0.0000 0.4459; neighbours 3 Fe at 2.54–2.57 Å, 7 Zn at 2.62–2.77 Å
Zn ×16 at 0.1770 0.1266 0.6971; neighbours 3 Fe at 2.52–2.60 Å, 7 Zn at 2.62–2.79 Å
Zn ×8 at 0.0000 0.3058 0.0478; neighbours 2 Fe at 2.57–2.65 Å, 9 Zn at 2.62–2.99 Å
Zn ×16 at 0.1266 0.1774 0.3053; neighbours 2 Fe at 2.59–2.63 Å, 9 Zn at 2.60–3.02 Å
Zn ×8 at 0.0000 0.1027 0.1031; neighbours 5 Fe at 2.55–2.58 Å, 7 Zn at 2.60–2.63 Å
Fe ×8 at 0.3295 0.5000 0.1649; neighbours 11 Zn at 2.52–2.77 Å, 1 Fe at 2.53 Å
Fe ×8 at 0.0000 0.3369 0.3317; neighbours 2 Fe at 2.50 Å, 10 Zn at 2.55–2.72 Å
Fe ×8 at 0.6014 0.0000 0.3993; neighbours 4 Fe at 2.50–2.56 Å, 8 Zn at 2.57–2.60 Å
Volume 179.2 Å³ per formula unit, formation energy -33 kJ/mol

### FeZn13
Space group C2/m (No. 12), 28 atoms in the conventional cell
Cell: a = 10.754 Å, b = 7.554 Å, c = 5.059 Å, β = 101.06 °
Zn ×2 at 0.5000 0.5000 0.5000; neighbours 2 Fe at 2.53 Å, 10 Zn at 2.67–2.77 Å
Zn ×4 at 0.1142 0.5000 0.4351; neighbours 10 Zn at 2.57–2.75 Å
Zn ×4 at 0.7213 0.5000 0.8719; neighbours 10 Zn at 2.57–2.88 Å, 1 Fe at 2.58 Å
Zn ×8 at 0.0765 0.7063 0.8170; neighbours 9 Zn at 2.57–2.88 Å, 1 Fe at 2.60 Å
Zn ×8 at 0.1754 0.8199 0.3021; neighbours 10 Zn at 2.54–2.87 Å, 1 Fe at 2.58 Å
Fe ×2 at 0.0000 0.0000 0.0000; neighbours 12 Zn at 2.53–2.60 Å
Volume 201.7 Å³ per formula unit, formation energy -34 kJ/mol

### ZrFe2Zn20
Space group Fd-3m (No. 227), 184 atoms in the conventional cell, origin choice 2
Cell: a = 13.868 Å
Zr ×8 at 0.8750 0.3750 0.8750; neighbours 16 Zn at 3.00–3.05 Å
Zn ×96 at 0.6753 0.3094 0.8094; neighbours 10 Zn at 2.57–2.96 Å, 1 Fe at 2.70 Å, 1 Zr at 3.05 Å
Zn ×48 at 0.8750 0.3750 0.2390; neighbours 2 Fe at 2.46 Å, 10 Zn at 2.62–2.74 Å
Zn ×16 at 0.0000 0.2500 0.7500; neighbours 12 Zn at 2.96 Å, 2 Zr at 3.00 Å
Fe ×16 at 0.0000 0.7500 0.7500; neighbours 12 Zn at 2.46–2.70 Å
Volume 333.4 Å³ per formula unit, formation energy -298 kJ/mol

### Zr2Fe
Space group Fd-3m (No. 227), 96 atoms in the conventional cell, origin choice 2
Cell: a = 12.146 Å
Zr ×16 at 0.5000 0.2500 0.2500; neighbours 6 Fe at 2.67 Å, 12 Zr at 3.12–4.29 Å
Zr ×48 at 0.3750 0.3750 0.6862; neighbours 4 Fe at 2.79–3.10 Å, 10 Zr at 3.12–3.24 Å
Fe ×32 at 0.7861 0.9639 0.4639; neighbours 9 Zr at 2.67–3.10 Å, 3 Fe at 3.05 Å
Volume 56.0 Å³ per formula unit, formation energy -23 kJ/mol

### Zr4Fe
Space group I4/m (No. 87), 10 atoms in the conventional cell
Cell: a = 7.843 Å, c = 3.268 Å
Zr ×8 at 0.9170 0.2725 0.5000; neighbours 3 Fe at 2.77–3.73 Å, 11 Zr at 3.11–3.80 Å
Fe ×2 at 0.0000 0.0000 0.0000; neighbours 12 Zr at 2.77–3.73 Å, 2 Fe at 3.27 Å
Volume 100.5 Å³ per formula unit, formation energy -18 kJ/mol

### Zr2Fe
Space group I4/mcm (No. 140), 12 atoms in the conventional cell
Cell: a = 6.278 Å, c = 5.689 Å
Zr ×8 at 0.6778 0.1778 0.5000; neighbours 4 Fe at 2.71 Å, 11 Zr at 3.12–3.62 Å
Fe ×4 at 0.0000 0.0000 0.2500; neighbours 8 Zr at 2.71 Å, 2 Fe at 2.84 Å
Volume 56.1 Å³ per formula unit, formation energy -26 kJ/mol

### Ga
Space group Fm-3m (No. 225), 4 atoms in the conventional cell
Cell: a = 4.161 Å
Ga ×4 at 0.0000 0.5000 0.5000; neighbours 12 Ga at 2.94 Å
Volume 18.0 Å³ per formula unit, formation energy 3 kJ/mol

### Ga
Space group Cmcm (No. 63), 4 atoms in the conventional cell
Cell: a = 2.762 Å, b = 8.116 Å, c = 3.252 Å
Ga ×4 at 0.5000 0.6327 0.7500; neighbours 8 Ga at 2.70–2.86 Å
Volume 18.2 Å³ per formula unit, formation energy 2 kJ/mol